# Relaxed crystal structures (calculated, from a machine-learned potential, ±1.2 kcal/mol per atom)

KRu2As2
Space group I4/mmm (No. 139), 10 atoms in the conventional cell
Cell: a = 3.999 Å, c = 13.127 Å
K ×2; neighbours 8 As at 3.41 Å, 8 Ru at 3.84 Å, 4 K at 4.00 Å
As ×4; neighbours 4 Ru at 2.42 Å, 4 K at 3.41 Å
Ru ×4; neighbours 4 As at 2.42 Å, 4 Ru at 2.83 Å, 4 K at 3.84 Å
Volume 104.9 Å³ per formula unit, formation energy -43 kcal/mol
Same arrangement of atoms: SrCo2As2

K3AsS4
Space group Pnma (No. 62), 32 atoms in the conventional cell
Cell: a = 9.035 Å, b = 10.496 Å, c = 9.266 Å
K ×8; neighbours 7 S at 3.13–3.50 Å
K ×4; neighbours 7 S at 3.09–3.64 Å
As ×4; neighbours 4 S at 2.16–2.17 Å
S ×4; neighbours 1 As at 2.16 Å, 5 K at 3.09–3.19 Å
S ×8; neighbours 1 As at 2.16 Å, 5 K at 3.23–3.64 Å
S ×4; neighbours 1 As at 2.17 Å, 6 K at 3.29–3.50 Å
Volume 219.7 Å³ per formula unit, formation energy -195 kcal/mol

K3AsS3
Space group P2_13 (No. 198), 28 atoms in the conventional cell
Cell: a = 9.278 Å
K ×4; neighbours 6 S at 3.11–3.21 Å
K ×4; neighbours 6 S at 3.09–3.25 Å
K ×4; neighbours 6 S at 3.35–3.50 Å
As ×4; neighbours 3 S at 2.26 Å
S ×12; neighbours 1 As at 2.26 Å, 6 K at 3.09–3.50 Å
Volume 199.7 Å³ per formula unit, formation energy -181 kcal/mol
Same arrangement of atoms: Na3AsS3, Cs3BiSe3, K3SbS3, Rb3SbS3

K3SmAs2S8
Space group C2/c (No. 15), 56 atoms in the conventional cell
Cell: a = 10.309 Å, b = 18.646 Å, c = 8.766 Å, β = 116.68 °
K ×4; neighbours 8 S at 3.18–3.47 Å
K ×4; neighbours 8 S at 3.20–3.40 Å
K ×4; neighbours 8 S at 3.11–3.74 Å
Sm ×4; neighbours 8 S at 2.81–3.07 Å
As ×8; neighbours 4 S at 2.12–2.17 Å
S ×8; neighbours 1 As at 2.12 Å, 4 K at 3.11–3.24 Å
S ×8; neighbours 1 As at 2.17 Å, 1 Sm at 2.81 Å, 3 K at 3.20–3.47 Å
S ×8; neighbours 1 As at 2.17 Å, 1 Sm at 2.85 Å, 3 K at 3.35–3.74 Å
S ×8; neighbours 1 As at 2.17 Å, 2 Sm at 3.02–3.07 Å, 2 K at 3.40–3.72 Å
Volume 376.4 Å³ per formula unit, formation energy -352 kcal/mol

K2SnAs2S6
Space group P-3 (No. 147), 11 atoms in the conventional cell
Cell: a = 6.649 Å, c = 7.118 Å
K ×2; neighbours 9 S at 3.19–3.92 Å
Sn ×1; neighbours 6 S at 2.55 Å
As ×2; neighbours 3 S at 2.25 Å
S ×6; neighbours 1 As at 2.25 Å, 1 Sn at 2.55 Å, 3 K at 3.19–3.92 Å
Volume 272.5 Å³ per formula unit, formation energy -186 kcal/mol

KSnAsS5
Space group Pbam (No. 55), 32 atoms in the conventional cell
Cell: a = 8.054 Å, b = 13.776 Å, c = 7.358 Å
K ×4; neighbours 8 S at 3.11–3.80 Å
Sn ×4; neighbours 6 S at 2.49–2.65 Å
As ×4; neighbours 3 S at 2.22–2.29 Å
S ×4; neighbours 1 S at 2.05 Å, 2 Sn at 2.65 Å
S ×8; neighbours 1 As at 2.22 Å, 1 Sn at 2.55 Å, 2 K at 3.16–3.42 Å
S ×4; neighbours 2 Sn at 2.49 Å, 2 K at 3.11–3.55 Å
S ×4; neighbours 1 S at 2.05 Å, 1 As at 2.29 Å, 2 K at 3.80 Å
Volume 204.1 Å³ per formula unit, formation energy -111 kcal/mol


# Relaxed crystal structures (±0.05 eV per atom)

K3AsSe3
Space group P2_13 (No. 198), 28 atoms in the conventional cell
Cell: a = 9.620 Å
K ×4 at 0.8183 0.1817 0.6817; neighbours 6 Se at 3.21–3.37 Å
K ×4 at 0.1863 0.3137 0.6863; neighbours 6 Se at 3.24–3.33 Å
K ×4 at 0.4235 0.0765 0.9235; neighbours 6 Se at 3.43–3.61 Å
As ×4 at 0.0253 0.0253 0.0253; neighbours 3 Se at 2.40 Å
Se ×12 at 0.2886 0.3987 0.9953; neighbours 1 As at 2.40 Å, 6 K at 3.21–3.61 Å
Volume 222.6 Å³ per formula unit, formation energy -7.40 eV per formula unit

K2Sm2As2Se9
Space group Pnma (No. 62), 120 atoms in the conventional cell
Cell: a = 17.127 Å, b = 8.425 Å, c = 22.567 Å
K ×4 at 0.5000 0.5000 0.0000; neighbours 8 Se at 3.30–3.53 Å
K ×8 at 0.9074 0.4991 0.2749; neighbours 8 Se at 3.20–3.96 Å
K ×4 at 0.0000 0.5000 0.0000; neighbours 6 Se at 3.23–3.31 Å
Sm ×8 at 0.7485 0.5007 0.4310; neighbours 8 Se at 2.93–3.04 Å
Sm ×8 at 0.3297 0.5031 0.8257; neighbours 8 Se at 2.94–3.08 Å
As ×4 at 0.1040 0.2500 0.1644; neighbours 3 Se at 2.40–2.43 Å
As ×4 at 0.4331 0.2500 0.6528; neighbours 3 Se at 2.43–2.47 Å
As ×4 at 0.6602 0.7500 0.5971; neighbours 3 Se at 2.41 Å
As ×4 at 0.8688 0.7500 0.1139; neighbours 3 Se at 2.43–2.49 Å
Se ×4 at 0.8585 0.7500 0.4658; neighbours 1 Se at 2.37 Å, 2 Sm at 2.93 Å, 2 K at 3.30 Å
Se ×4 at 0.4470 0.7500 0.7935; neighbours 1 Se at 2.38 Å, 2 Sm at 2.98 Å, 2 K at 3.29 Å
Se ×8 at 0.8186 0.9781 0.8106; neighbours 1 As at 2.40 Å, 2 Sm at 2.96–3.08 Å, 1 K at 3.96 Å
Se ×4 at 0.4154 0.2500 0.8921; neighbours 1 Se at 2.39 Å, 2 Sm at 2.99 Å, 2 K at 3.53 Å
Se ×8 at 0.5332 0.0421 0.6398; neighbours 2 As at 2.47–2.49 Å, 2 K at 3.23 Å
Se ×4 at 0.4369 0.2500 0.7875; neighbours 1 Se at 2.39 Å, 2 Sm at 2.94 Å, 2 K at 3.41 Å
Se ×4 at 0.8499 0.2500 0.4815; neighbours 1 Se at 2.37 Å, 2 Sm at 2.96 Å, 2 K at 3.35 Å
Se ×4 at 0.6277 0.2500 0.4419; neighbours 1 As at 2.43 Å, 2 Sm at 2.97 Å, 2 K at 3.31 Å
Se ×4 at 0.7916 0.2500 0.1976; neighbours 1 As at 2.41 Å, 2 Sm at 2.99 Å, 2 K at 3.38 Å
Se ×4 at 0.2110 0.2500 0.7972; neighbours 1 As at 2.43 Å, 2 Sm at 3.02 Å, 2 K at 3.35 Å
Se ×4 at 0.1258 0.7500 0.0548; neighbours 1 As at 2.43 Å, 2 Sm at 2.99 Å, 2 K at 3.26 Å
Se ×8 at 0.7314 0.5182 0.5649; neighbours 1 As at 2.41 Å, 2 Sm at 2.99–3.04 Å
Se ×4 at 0.9104 0.7500 0.6047; neighbours 1 Se at 2.38 Å, 2 Sm at 2.95 Å, 2 K at 3.52 Å
Se ×4 at 0.8289 0.7500 0.3631; neighbours 1 Se at 2.37 Å, 2 Sm at 2.94 Å, 2 K at 3.20 Å
Se ×4 at 0.1575 0.7500 0.6234; neighbours 1 Se at 2.37 Å, 2 Sm at 2.93 Å, 2 K at 3.30 Å
Volume 407.0 Å³ per formula unit, formation energy -17.24 eV per formula unit

K2SiAs2
Space group Ibam (No. 72), 20 atoms in the conventional cell
Cell: a = 6.922 Å, b = 13.145 Å, c = 6.322 Å
K ×8 at 0.6627 0.8560 0.5000; neighbours 6 As at 3.35–3.55 Å, 2 Si at 3.40 Å, 9 K at 3.88–4.93 Å
Si ×4 at 0.5000 0.5000 0.2500; neighbours 4 As at 2.37 Å, 4 K at 3.40 Å
As ×8 at 0.6695 0.6010 0.5000; neighbours 2 Si at 2.37 Å, 6 K at 3.35–3.55 Å
Volume 143.8 Å³ per formula unit, formation energy -2.66 eV per formula unit